Reactions of SnO2 with oxides of the alkaline earth metals (computed, ±1.9 kcal/mol)

element,reaction,reaction energy per formula unit formed (kcal/mol)
Mg,MgO + SnO2 = MgSnO3,1
Ca,CaO + SnO2 = CaSnO3,-12
Sr,SrO + SnO2 = SrSnO3,-21
Ba,BaO + SnO2 = BaSnO3,-29


Reactions of SnO2 with oxides of the 3d metals (±0.08 eV)

element,reaction,reaction energy per formula unit formed (eV)
Mn,MnO + SnO2 = MnSnO3,−0.12
Co,CoO + SnO2 = CoSnO3,0.05
Ni,NiO + SnO2 = NiSnO3,0.16
Zn,ZnO + SnO2 = ZnSnO3,0.13


Reactions of SnS2 with sulfides of the alkaline earth metals (±30 kJ/mol)

element: Ca, Sr, Ba
reaction: 3 CaS + 2 SnS2 ⟶ Ca3Sn2S7, 3 SrS + 2 SnS2 ⟶ Sr3Sn2S7, 3 BaS + 2 SnS2 ⟶ Ba3Sn2S7
energy per formula unit of product (kJ/mol): 42, -19, -97


Reactions of Ta2O5 with oxides of the alkaline earth metals (±9 kcal/mol)

Ca: reaction 5 CaO + 2 Ta2O5 ⟶ Ca5Ta4O15; reaction energy per formula unit formed -75 kcal/mol; change in volume -0.8 %. Sr: reaction 5 SrO + 2 Ta2O5 ⟶ Sr5Ta4O15; reaction energy per formula unit formed -163 kcal/mol; change in volume -5.7 %. Ba: reaction 5 BaO + 2 Ta2O5 ⟶ Ba5Ta4O15; reaction energy per formula unit formed -208 kcal/mol; change in volume -9.4 %.


Reactions of Ta2O5 with oxides of the alkaline earth metals (±0.15 eV)

| element | reaction | energy per formula unit of product (eV) | change in volume (%) |
| --- | --- | --- | --- |
| Mg | MgO + Ta2O5 ⟶ MgTa2O6 | -0.58 | 0.6 |
| Ca | CaO + Ta2O5 ⟶ CaTa2O6 | -1.56 | 0.4 |
| Sr | SrO + Ta2O5 ⟶ SrTa2O6 | -2.08 | 0.5 |
| Ba | BaO + Ta2O5 ⟶ BaTa2O6 | -2.25 | 1.7 |


Reactions of Ta2O5 with oxides of the alkaline earth metals (±30 kJ/mol)

element,reaction,energy per formula unit of product (kJ/mol)
Ca,CaO + 2 Ta2O5 → CaTa4O11,-169
Sr,SrO + 2 Ta2O5 → SrTa4O11,-222
Ba,BaO + 2 Ta2O5 → BaTa4O11,-210